## Relaxed crystal structures (calculated, machine-learned potential, ±5 kJ/mol per atom)

### ErLuRu2B4
Space group Pmc2_1 (No. 26), 16 atoms in the conventional cell
Cell: a = 5.241 Å, b = 6.272 Å, c = 5.807 Å
Er ×2 at 0.5000 0.9145 0.4892; neighbours 8 B at 2.57–2.91 Å, 7 Ru at 2.90–3.40 Å, 2 Er at 3.10 Å, 2 Lu at 3.34 Å
Lu ×2 at 0.0000 0.5849 0.5109; neighbours 8 B at 2.56–2.91 Å, 7 Ru at 2.90–3.39 Å, 2 Lu at 3.09 Å, 2 Er at 3.34 Å
B ×4 at 0.6678 0.7124 0.1346; neighbours 2 B at 1.76–1.85 Å, 3 Ru at 2.23 Å, 2 Er at 2.57–2.64 Å, 2 Lu at 2.65–2.91 Å
B ×4 at 0.1669 0.7856 0.8650; neighbours 2 B at 1.75–1.85 Å, 3 Ru at 2.24 Å, 2 Lu at 2.56–2.62 Å, 2 Er at 2.67–2.91 Å
Ru ×2 at 0.5000 0.4330 0.3183; neighbours 6 B at 2.23 Å, 3 Er at 2.90–3.40 Å, 4 Lu at 3.00–3.17 Å, 2 Ru at 3.02 Å
Ru ×2 at 0.0000 0.0676 0.6823; neighbours 6 B at 2.24 Å, 3 Lu at 2.90–3.39 Å, 4 Er at 3.01–3.17 Å, 2 Ru at 3.02 Å
Volume 95.4 Å³ per formula unit, formation energy -508 kJ/mol

---

### MgErB5O10
Space group P2_1/c (No. 14), 68 atoms in the conventional cell
Cell: a = 8.460 Å, b = 7.550 Å, c = 12.153 Å, β = 130.12 °
Er ×4 at 0.0552 0.1862 0.7395; neighbours 10 O at 2.24–2.86 Å
Mg ×4 at 0.4699 0.9075 0.8712; neighbours 6 O at 2.04–2.35 Å
B ×4 at 0.0857 0.8263 0.6042; neighbours 4 O at 1.46–1.48 Å
B ×4 at 0.3401 0.5749 0.7563; neighbours 4 O at 1.45–1.49 Å
B ×4 at 0.5246 0.8106 0.5895; neighbours 3 O at 1.36 Å
B ×4 at 0.2786 0.4680 0.0551; neighbours 4 O at 1.45–1.49 Å
B ×4 at 0.1542 0.6003 0.4934; neighbours 3 O at 1.34–1.39 Å
O ×4 at 0.6895 0.9088 0.6986; neighbours 2 B at 1.37–1.45 Å, 1 Er at 2.44 Å
O ×4 at 0.3280 0.8731 0.5089; neighbours 2 B at 1.36–1.49 Å, 1 Er at 2.69 Å
O ×4 at 0.0954 0.3917 0.9175; neighbours 2 B at 1.46–1.48 Å, 2 Er at 2.50–2.66 Å
O ×4 at 0.1926 0.7077 0.7296; neighbours 2 B at 1.47 Å, 1 Mg at 2.35 Å, 1 Er at 2.36 Å
O ×4 at 0.5802 0.6492 0.5738; neighbours 1 B at 1.36 Å, 2 Mg at 2.04–2.08 Å, 1 Er at 2.39 Å
O ×4 at 0.0246 0.7707 0.9784; neighbours 2 B at 1.39–1.46 Å, 1 Er at 2.36 Å
O ×4 at 0.5453 0.6504 0.8644; neighbours 2 B at 1.45 Å, 1 Mg at 2.06 Å
O ×4 at 0.3124 0.5330 0.6253; neighbours 2 B at 1.36–1.49 Å, 1 Mg at 2.05 Å
O ×4 at 0.1171 0.9474 0.8722; neighbours 1 B at 1.34 Å, 2 Er at 2.24–2.30 Å
O ×4 at 0.2323 0.9726 0.6485; neighbours 2 B at 1.48 Å, 1 Mg at 2.14 Å, 1 Er at 2.86 Å
Volume 148.4 Å³ per formula unit, formation energy -4991 kJ/mol